Ba3Y2I12 polymorphs (computed, from a machine-learned potential, ±7 meV/atom)

A) P2_1/c, 762.1 Å³ per formula unit, relative energy 0 meV/atom; a = 13.524 Å, b = 14.174 Å, c = 18.523 Å, β = 120.9 °
   Ba: 7 to 8 I at 3.40–4.50 Å
   Y: 6 I at 2.92–3.12 Å
   I: 1 Y at 2.92–3.12 Å, 1 to 2 Ba at 3.40–4.50 Å
B) P4/mbm, 656.6 Å³ per formula unit, relative energy 16 meV/atom; a = 12.907 Å, c = 7.884 Å
   Ba: 8 to 12 I at 3.52–3.94 Å
   Y: 7 I at 3.05–3.17 Å
   I: 1 to 2 Y at 3.05–3.17 Å, 2 to 3 Ba at 3.52–3.94 Å
C) P2_1/c, 719.5 Å³ per formula unit, relative energy 4 meV/atom; a = 13.677 Å, b = 13.833 Å, c = 19.713 Å, β = 129.5 °
   Ba: 9 I at 3.37–4.53 Å
   Y: 6 I at 2.93–3.09 Å
   I: 0 to 2 Y at 2.93–3.09 Å, 1 to 3 Ba at 3.37–4.53 Å


A2XYI6 (Fm-3m), formation energy in kcal/mol (±0.7 kcal/mol per atom)

A \ X,Cu,Ag,Au
K,-299,,-271
Rb,-312,-316,-284
Cs,,-334,-302


Ba3YI9 polymorphs (±8 kJ/mol)

A) Pc, 536.9 Å³ per formula unit, relative energy 0.0 kJ/mol
   Ba: 7 to 9 I at 3.35–4.41 Å
   Y: 7 to 8 I at 3.04–3.35 Å
   I: 0 to 1 Y at 3.04–3.35 Å, 2 to 5 Ba at 3.35–4.41 Å

B) P2_1/c, 557.5 Å³ per formula unit, relative energy 6.9 kJ/mol
   Ba: 8 I at 3.39–4.29 Å
   Y: 6 I at 2.96–3.07 Å
   I: 0 to 1 Y at 2.96–3.07 Å, 1 to 4 Ba at 3.39–4.29 Å


Ba2YI7 polymorphs (±1.5 kcal/mol)

1) P2_1/c, 437.6 Å³ per formula unit, relative energy 5.2 kcal/mol
   Ba: 8 I at 3.38–4.32 Å
   Y: 6 I at 2.98–3.03 Å
   I: 0 to 1 Y at 2.98–3.03 Å, 2 to 3 Ba at 3.38–4.32 Å
2) P2_1, 426.0 Å³ per formula unit, relative energy 0.0 kcal/mol
   Ba: 8 I at 3.42–3.89 Å
   Y: 6 I at 2.96–3.03 Å
   I: 0 to 1 Y at 2.96–3.03 Å, 2 to 3 Ba at 3.42–3.89 Å
3) P2_1/c, 448.2 Å³ per formula unit, relative energy 6.9 kcal/mol
   Ba: 7 I at 3.29–3.58 Å
   Y: 6 I at 2.99–3.06 Å
   I: 0 to 1 Y at 2.99–3.06 Å, 2 Ba at 3.29–3.58 Å


Solid-state reactions, energies at 0 K

2 YI3 + Nd2O3 ⟶ Y2O3 + 2 NdI3   -10 ± 5 kcal/mol
CaTe + ZnBr2 ⟶ CaBr2 + ZnTe   -25 ± 3 kcal/mol


YI3O9 polymorphs (±7 meV/atom)

a) P2_1/c, 191.2 Å³ per formula unit, relative energy 0 meV/atom; a = 8.677 Å, b = 5.934 Å, c = 16.351 Å, β = 114.7 °
   Y: 9 O at 2.29–3.16 Å
   I: 3 to 4 O at 1.80–2.38 Å
   O: 1 to 2 I at 1.80–2.38 Å, 0 to 2 Y at 2.29–3.16 Å

b) P2_1/c, 194.3 Å³ per formula unit, relative energy 7 meV/atom; a = 7.032 Å, b = 8.442 Å, c = 13.274 Å, β = 99.6 °
   Y: 8 O at 2.23–2.53 Å
   I: 3 O at 1.78–1.82 Å
   O: 1 I at 1.78–1.82 Å, 0 to 1 Y at 2.23–2.53 Å


Coordination of Y by I alone, 103 crystal sites

neighbours,share
6,55%
5,27%
7,8%
3,5%
8,3%
other,2%


Lowest-energy products of mixtures of solids, 0 K

2 YI3 + 3 Ba → 2 Y + 3 BaI2
Formation energies (eV): YI3 -6.54; Ba 0.00; Y 0.00; BaI2 -6.32.
ΔE = 2×(0.00) + 3×(-6.32) − 2×(-6.54) − 3×(0.00) = -5.88 ± 0.2 eV

2 AgF + Cd → 2 Ag + CdF2
Formation energies (eV): AgF -2.115; Cd 0.000; Ag 0.000; CdF2 -7.311.
ΔE = 2×(0.000) + 1×(-7.311) − 2×(-2.115) − 1×(0.000) ≈ -3.08 ± 0.1 eV


Solid-state reactions, energies at 0 K

2 YI3 + La2S3 -> Y2S3 + 2 LaI3   -14 ± 7 kcal/mol
Ag3N + ScBr3 -> 3 AgBr + ScN   -72 ± 6 kcal/mol
2 BaO + ZrSe2 -> 2 BaSe + ZrO2   -114 ± 5 kcal/mol
2 BeBr2 + ZrO2 -> 2 BeO + ZrBr4   -26 ± 3 kcal/mol
3 SrO + La2S3 -> 3 SrS + La2O3   -60 ± 6 kcal/mol
4 Na3N + 3 ZrCl4 -> 12 NaCl + Zr3N4   -822 ± 20 kcal/mol
ZrO2 + HfF4 -> ZrF4 + HfO2   0 ± 3 kcal/mol
3 BeI2 + La2O3 -> 3 BeO + 2 LaI3   -181 ± 5 kcal/mol
3 Rb2S + 2 LuI3 -> 6 RbI + Lu2S3   -230 ± 9 kcal/mol
Na2O + 2 AgF -> 2 NaF + Ag2O   -87 ± 3 kcal/mol


Lowest-energy products of mixtures of solids, 0 K

YI3 + Ag: no products of lower energy found
USe3 + 2 Tb ⟶ 2 TbSe + USe   -6.13 ± 0.2 eV